## Polymorphs of BiSb3Te6 (computed, ±1.5 kcal/mol)

1) Cm, 320.3 Å³ per formula unit, relative energy 0.0 kcal/mol
   Bi: 6 Te at 3.06–3.21 Å
   Sb: 6 Te at 2.95–3.20 Å
   Te: 1 to 5 Sb at 2.95–3.20 Å, 0 to 2 Bi at 3.06–3.21 Å

2) R3m, 320.1 Å³ per formula unit, relative energy 0.1 kcal/mol
   Bi: 6 Te at 3.04–3.24 Å
   Sb: 6 Te at 2.99–3.15 Å
   Te: 0 to 6 Sb at 2.99–3.15 Å, 0 to 3 Bi at 3.04–3.24 Å


## Polymorphs of BiTe (±0.3 kcal/mol)

1) Fm-3m, 66.1 Å³ per formula unit, energy above the lowest 3.0 kcal/mol; a = 6.418 Å
   Bi (0.500, 0.500, 0.000): 6 Te at 3.21 Å
   Te (0.500, 0.500, 0.500): 6 Bi at 3.21 Å

2) P-3m1, 67.4 Å³ per formula unit, energy above the lowest 0.0 kcal/mol; a = 4.416 Å, c = 23.944 Å
   Bi (0.333, 0.667, 0.291): 6 Te at 3.08–3.23 Å
   Bi (0.000, 0.000, 0.875): 6 Te at 3.07–3.25 Å
   Bi (0.667, 0.333, 0.465): 3 Bi at 3.05 Å, 3 Te at 3.52 Å
   Te (0.333, 0.667, 0.053): 3 Bi at 3.07 Å
   Te (0.000, 0.000, 0.636): 6 Bi at 3.08–3.52 Å
   Te (0.667, 0.333, 0.209): 6 Bi at 3.23–3.25 Å

3) R-3m, 65.7 Å³ per formula unit, energy above the lowest 3.0 kcal/mol; a = 4.670 Å, c = 10.429 Å
   Bi (0.667, 0.333, 0.833): 6 Te at 3.21 Å
   Te (0.333, 0.667, 0.667): 6 Bi at 3.21 Å

4) P4/mmm, 65.7 Å³ per formula unit, energy above the lowest 4.5 kcal/mol; a = 4.529 Å, c = 3.201 Å
   Bi (0.000, 0.000, 0.000): 2 Bi at 3.20 Å, 4 Te at 3.20 Å
   Te (0.500, 0.500, 0.000): 2 Te at 3.20 Å, 4 Bi at 3.20 Å